## Crystal structure (computed, machine-learned potential, ±0.03 eV per atom)

### LiFe2B2O6
Space group C2 (No. 5), 44 atoms in the conventional cell
Cell: a = 5.229 Å, b = 8.883 Å, c = 9.739 Å, β = 91.39 °
Li ×4 at 0.6577 0.9979 0.8554; neighbours 4 O at 1.90–2.15 Å
Fe ×4 at 0.8334 0.8354 0.6222; neighbours 5 O at 1.87–2.07 Å
Fe ×4 at 0.8368 0.1564 0.1266; neighbours 5 O at 1.93–2.16 Å
B ×4 at 0.1704 0.1685 0.3739; neighbours 3 O at 1.36–1.39 Å
B ×4 at 0.1703 0.8280 0.8747; neighbours 3 O at 1.36–1.40 Å
O ×4 at 0.5845 0.6856 0.6606; neighbours 1 B at 1.37 Å, 2 Fe at 1.90–2.12 Å
O ×4 at 0.3070 0.2954 0.4164; neighbours 1 B at 1.39 Å, 2 Fe at 1.96–2.04 Å
O ×4 at 0.6929 0.9572 0.1148; neighbours 1 B at 1.36 Å, 1 Li at 1.90 Å, 1 Fe at 1.93 Å
O ×4 at 0.7130 0.0328 0.6393; neighbours 1 B at 1.36 Å, 1 Fe at 1.87 Å, 1 Li at 2.15 Å
O ×4 at 0.7841 0.1921 0.9082; neighbours 1 B at 1.38 Å, 1 Li at 1.91 Å, 2 Fe at 2.04–2.16 Å
O ×4 at 0.5866 0.3291 0.1685; neighbours 1 B at 1.40 Å, 1 Li at 2.03 Å, 2 Fe at 2.06 Å
Volume 113.1 Å³ per formula unit, formation energy −24.00 eV per formula unit